Crystal structures (computed, ±0.03 eV per atom)

### LiFe2S3O12
Space group P2_1/c (No. 14), 72 atoms in the conventional cell
Cell: a = 8.382 Å, b = 8.629 Å, c = 14.487 Å, β = 124.79 °
Li ×4 at 0.9761 0.7790 0.6802; neighbours 4 O at 1.91–1.95 Å
Fe ×4 at 0.3752 0.5394 0.1200; neighbours 6 O at 1.98–2.04 Å
Fe ×4 at 0.1434 0.9596 0.8908; neighbours 6 O at 2.01–2.15 Å
S ×4 at 0.4582 0.2528 0.9971; neighbours 4 O at 1.45–1.47 Å
S ×4 at 0.7459 0.3802 0.3467; neighbours 4 O at 1.44–1.48 Å
S ×4 at 0.0418 0.1074 0.6444; neighbours 4 O at 1.46 Å
O ×4 at 0.3962 0.8639 0.9336; neighbours 1 S at 1.45 Å, 1 Fe at 2.01 Å
O ×4 at 0.7979 0.8854 0.3691; neighbours 1 S at 1.47 Å, 1 Fe at 2.04 Å
O ×4 at 0.1070 0.5945 0.6775; neighbours 1 S at 1.48 Å, 1 Li at 1.95 Å, 1 Fe at 2.09 Å
O ×4 at 0.5241 0.6930 0.0932; neighbours 1 S at 1.47 Å, 1 Fe at 2.01 Å
O ×4 at 0.4811 0.3826 0.0691; neighbours 1 S at 1.47 Å, 1 Fe at 1.98 Å
O ×4 at 0.6843 0.2169 0.3163; neighbours 1 S at 1.48 Å, 1 Fe at 1.99 Å
O ×4 at 0.8304 0.4067 0.4645; neighbours 1 S at 1.44 Å, 1 Fe at 2.03 Å
O ×4 at 0.0774 0.9842 0.7244; neighbours 1 S at 1.47 Å, 1 Li at 1.91 Å, 1 Fe at 2.15 Å
O ×4 at 0.2620 0.1870 0.9429; neighbours 1 S at 1.47 Å, 1 Li at 1.93 Å, 1 Fe at 2.13 Å
O ×4 at 0.0263 0.2569 0.6876; neighbours 1 S at 1.47 Å, 1 Li at 1.94 Å, 1 Fe at 2.13 Å
O ×4 at 0.8583 0.0726 0.5371; neighbours 1 S at 1.46 Å, 1 Fe at 2.00 Å
O ×4 at 0.5822 0.4865 0.2782; neighbours 1 S at 1.47 Å, 1 Fe at 1.98 Å
Volume 215.1 Å³ per formula unit, formation energy -30.90 eV per formula unit

---

### Li5MnO3F
Space group C2/m (No. 12), 40 atoms in the conventional cell
Cell: a = 9.596 Å, b = 9.678 Å, c = 4.645 Å, β = 107.86 °
Li ×4 at 0.1454 0.0000 0.3620; neighbours 2 O at 1.92 Å, 2 F at 2.21 Å
Li ×8 at 0.8718 0.2220 0.1181; neighbours 3 O at 1.91–1.94 Å, 1 F at 1.97 Å
Li ×8 at 0.1304 0.2777 0.3710; neighbours 3 O at 1.89–1.93 Å, 1 F at 2.01 Å
Mn ×4 at 0.3774 0.0000 0.1427; neighbours 4 O at 2.05–2.10 Å
O ×4 at 0.0000 0.3504 0.0000; neighbours 4 Li at 1.93–1.94 Å, 2 Mn at 2.10 Å
O ×8 at 0.2515 0.8512 0.2538; neighbours 5 Li at 1.89–1.93 Å, 1 Mn at 2.05 Å
F ×4 at 0.0000 0.1454 0.5000; neighbours 6 Li at 1.97–2.21 Å
Volume 102.7 Å³ per formula unit, formation energy -21.99 eV per formula unit

Crystal structure (±5 kJ/mol per atom)

### Y2AgPb
Space group Fm-3m (No. 225), 16 atoms in the conventional cell
Cell: a = 7.362 Å
Y ×8 at 0.7500 0.2500 0.7500
Ag ×4 at 0.0000 0.5000 0.5000
Pb ×4 at 0.0000 0.5000 0.0000
Volume 99.7 Å³ per formula unit, formation energy -192 kJ/mol